Crystal structures (computed, ±0.05 eV/atom)

### SrMg6W
Space group P-6m2 (No. 187), 8 atoms in the conventional cell
Cell: a = 6.353 Å, c = 5.102 Å
Sr ×1; neighbours 12 Mg at 3.18 Å
Mg ×3; neighbours 8 Mg at 2.90–3.46 Å, 2 W at 3.05 Å, 2 Sr at 3.18 Å
Mg ×3; neighbours 8 Mg at 3.03–3.33 Å, 2 W at 3.18 Å, 2 Sr at 3.19 Å
W ×1; neighbours 12 Mg at 3.05–3.18 Å
Volume 178.4 Å³ per formula unit, formation energy 0.395 eV/atom
Same arrangement of atoms: CaMg6Ti, LiMg6Ti, LiMg6Nb, NaMg6V

### B8O
Space group P2_1/m (No. 11), 54 atoms in the conventional cell
Cell: a = 7.317 Å, b = 5.280 Å, c = 10.218 Å, β = 92.29 °
B ×4; neighbours 6 B at 1.69–1.80 Å
B ×4; neighbours 5 B at 1.77–1.85 Å
B ×4; neighbours 1 O at 1.47 Å, 5 B at 1.74–1.80 Å
B ×4; neighbours 6 B at 1.68–1.81 Å
B ×2; neighbours 6 B at 1.68–1.79 Å
B ×4; neighbours 6 B at 1.69–1.82 Å
B ×2; neighbours 6 B at 1.68–1.85 Å
B ×4; neighbours 1 O at 1.45 Å, 5 B at 1.74–1.80 Å
B ×2; neighbours 5 B at 1.79–1.84 Å
B ×2; neighbours 1 O at 1.48 Å, 5 B at 1.74–1.81 Å
B ×4; neighbours 1 O at 1.47 Å, 5 B at 1.74–1.80 Å
B ×4; neighbours 6 B at 1.68–1.84 Å
B ×2; neighbours 6 B at 1.68–1.81 Å
B ×2; neighbours 6 B at 1.68–1.84 Å
B ×2; neighbours 1 O at 1.44 Å, 5 B at 1.75–1.79 Å
B ×2; neighbours 1 O at 1.48 Å, 5 B at 1.74–1.79 Å
O ×2; neighbours 3 B at 1.47 Å
O ×2; neighbours 3 B at 1.44 Å
O ×2; neighbours 3 B at 1.47 Å
Volume 65.7 Å³ per formula unit, formation energy -0.582 eV/atom

### Cs2Nb4U4O23
Space group Cm (No. 8), 66 atoms in the conventional cell
Cell: a = 10.693 Å, b = 13.650 Å, c = 7.641 Å, β = 90.38 °
Cs ×2; neighbours 8 O at 3.14–3.27 Å
Cs ×2; neighbours 9 O at 3.16–3.82 Å
U ×4; neighbours 7 O at 1.80–2.47 Å
U ×4; neighbours 7 O at 1.80–2.47 Å
Nb ×4; neighbours 5 O at 1.85–1.98 Å
Nb ×4; neighbours 6 O at 1.94–2.02 Å
O ×4; neighbours 1 Nb at 1.85 Å, 2 U at 2.35–2.47 Å
O ×4; neighbours 1 Nb at 1.86 Å, 2 U at 2.35–2.47 Å
O ×4; neighbours 1 Nb at 1.98 Å, 2 U at 2.27–2.34 Å
O ×4; neighbours 1 Nb at 1.99 Å, 2 U at 2.25–2.31 Å
O ×4; neighbours 1 U at 1.81 Å, 2 Cs at 3.16–3.27 Å
O ×4; neighbours 1 U at 1.80 Å, 2 Cs at 3.22–3.25 Å
O ×4; neighbours 1 U at 1.80 Å, 2 Cs at 3.14–3.22 Å
O ×4; neighbours 1 U at 1.81 Å, 2 Cs at 3.19–3.24 Å
O ×4; neighbours 2 Nb at 1.97–2.02 Å, 1 U at 2.37 Å
O ×4; neighbours 2 Nb at 1.98–2.01 Å, 1 U at 2.38 Å
O ×2; neighbours 2 Nb at 1.88 Å
O ×2; neighbours 2 Nb at 1.94 Å
O ×2; neighbours 2 Nb at 1.95 Å, 1 Cs at 3.82 Å
Volume 557.6 Å³ per formula unit, formation energy -3.051 eV/atom

### N3I
Space group P-1 (No. 2), 16 atoms in the conventional cell
Cell: a = 5.986 Å, b = 6.986 Å, c = 8.284 Å, α = 89.22 °, β = 83.33 °, γ = 77.87 °
I ×2; neighbours 1 I at 2.69 Å
I ×2; neighbours 1 I at 2.69 Å
N ×2; neighbours 2 N at 1.24–1.40 Å
N ×2; neighbours 2 N at 1.24–1.44 Å
N ×2; neighbours 2 N at 1.24–1.44 Å
N ×2; neighbours 2 N at 1.24–1.40 Å
N ×2; neighbours 2 N at 1.24–1.40 Å
N ×2; neighbours 2 N at 1.24–1.40 Å
Volume 84.1 Å³ per formula unit, formation energy 1.021 eV/atom